Relaxed crystal structures (computed, ±0.03 eV/atom)

### LiSi6O12
Space group P1 (No. 1), 19 atoms in the conventional cell
Cell: a = 5.136 Å, b = 7.324 Å, c = 7.412 Å, α = 73.92 °, β = 71.25 °, γ = 72.05 °
Li ×1 at 0.5826 0.2116 0.6558; neighbours 4 O at 1.89–2.15 Å
Si ×1 at 0.3702 0.3614 0.3428; neighbours 4 O at 1.60–1.62 Å
Si ×1 at 0.0045 0.1886 0.1940; neighbours 4 O at 1.60–1.63 Å
Si ×1 at 0.6502 0.6320 0.6456; neighbours 4 O at 1.60–1.62 Å
Si ×1 at 0.9969 0.8132 0.8037; neighbours 4 O at 1.60–1.63 Å
Si ×1 at 0.0227 0.2313 0.7682; neighbours 4 O at 1.67–1.74 Å
Si ×1 at 0.0299 0.7497 0.2296; neighbours 4 O at 1.60–1.62 Å
O ×1 at 0.7164 0.3972 0.7195; neighbours 2 Si at 1.62–1.74 Å, 1 Li at 1.92 Å
O ×1 at 0.9088 0.0508 0.7360; neighbours 2 Si at 1.63–1.70 Å, 1 Li at 1.89 Å
O ×1 at 0.3249 0.5869 0.2357; neighbours 2 Si at 1.60–1.62 Å
O ×1 at 0.0782 0.9544 0.2332; neighbours 2 Si at 1.60 Å
O ×1 at 0.2299 0.3473 0.5731; neighbours 2 Si at 1.61–1.68 Å, 1 Li at 1.98 Å
O ×1 at 0.9686 0.2928 0.9802; neighbours 2 Si at 1.60–1.67 Å
O ×1 at 0.3131 0.7198 0.6898; neighbours 2 Si at 1.60 Å
O ×1 at 0.7784 0.7332 0.7522; neighbours 2 Si at 1.60 Å
O ×1 at 0.6992 0.2607 0.3432; neighbours 2 Si at 1.62 Å, 1 Li at 2.15 Å
O ×1 at 0.2455 0.2457 0.2477; neighbours 2 Si at 1.61 Å
O ×1 at 0.9494 0.7594 0.0352; neighbours 2 Si at 1.60 Å
O ×1 at 0.7806 0.6873 0.4127; neighbours 2 Si at 1.61 Å
Volume 246.3 Å³ per formula unit, formation energy -2.942 eV/atom

### Li4SiO4
Space group P1 (No. 1), 54 atoms in the conventional cell
Cell: a = 5.038 Å, b = 5.284 Å, c = 18.714 Å, α = 89.87 °, β = 89.47 °, γ = 87.98 °
Li ×1 at 0.2203 0.0369 0.9063; neighbours 3 O at 1.84–1.99 Å
Li ×1 at 0.1311 0.0233 0.5754; neighbours 5 O at 1.88–2.48 Å
Li ×1 at 0.1974 0.0617 0.2467; neighbours 3 O at 1.87–2.15 Å
Li ×1 at 0.3706 0.8388 0.6746; neighbours 4 O at 1.88–1.94 Å
Li ×1 at 0.3612 0.8127 0.3465; neighbours 4 O at 1.89–2.03 Å
Li ×1 at 0.6567 0.6244 0.7551; neighbours 4 O at 1.91–2.13 Å
Li ×1 at 0.3630 0.8197 0.1441; neighbours 4 O at 1.89–2.12 Å
Li ×1 at 0.7864 0.1463 0.6637; neighbours 4 O at 1.85–2.02 Å
Li ×1 at 0.6883 0.1466 0.9923; neighbours 4 O at 1.90–2.13 Å
Li ×1 at 0.7897 0.1277 0.3297; neighbours 4 O at 1.88–2.06 Å
Li ×1 at 0.7705 0.1613 0.8374; neighbours 4 O at 1.86–2.07 Å
Li ×1 at 0.6394 0.1473 0.5075; neighbours 4 O at 1.95–2.05 Å
Li ×1 at 0.8094 0.1263 0.1597; neighbours 4 O at 1.86–2.05 Å
Li ×1 at 0.0299 0.8965 0.7681; neighbours 4 O at 1.92–2.31 Å
Li ×1 at 0.7652 0.6113 0.4156; neighbours 4 O at 1.83–2.12 Å
Li ×1 at 0.7938 0.6336 0.0775; neighbours 4 O at 1.89–2.04 Å
Li ×1 at 0.1680 0.8374 0.0114; neighbours 4 O at 1.83–2.07 Å
Li ×1 at 0.0634 0.9041 0.4500; neighbours 4 O at 1.86–2.38 Å
Li ×1 at 0.1048 0.5429 0.8485; neighbours 5 O at 1.95–2.25 Å
Li ×1 at 0.0642 0.5205 0.6486; neighbours 5 O at 2.01–2.11 Å
Li ×1 at 0.0900 0.4590 0.9724; neighbours 5 O at 1.87–2.29 Å
Li ×1 at 0.0946 0.4990 0.5201; neighbours 5 O at 1.93–2.20 Å
Li ×1 at 0.0525 0.5113 0.3118; neighbours 5 O at 1.96–2.18 Å
Li ×1 at 0.0604 0.5065 0.1801; neighbours 5 O at 1.99–2.15 Å
Si ×1 at 0.3193 0.2982 0.4127; neighbours 4 O at 1.61–1.64 Å
Si ×1 at 0.3119 0.2935 0.7463; neighbours 4 O at 1.61–1.65 Å
Si ×1 at 0.3369 0.2989 0.0813; neighbours 4 O at 1.61–1.64 Å
Si ×1 at 0.6628 0.6623 0.9155; neighbours 4 O at 1.63–1.66 Å
Si ×1 at 0.6493 0.6543 0.5797; neighbours 4 O at 1.63–1.65 Å
Si ×1 at 0.6378 0.6366 0.2467; neighbours 4 O at 1.63–1.65 Å
O ×1 at 0.1739 0.1827 0.8175; neighbours 1 Si at 1.61 Å, 4 Li at 1.84–2.07 Å
O ×1 at 0.1835 0.1529 0.6775; neighbours 1 Si at 1.64 Å, 5 Li at 1.88–2.31 Å
O ×1 at 0.2393 0.1734 0.4892; neighbours 1 Si at 1.63 Å, 4 Li at 1.86–2.05 Å
O ×1 at 0.1920 0.1380 0.3476; neighbours 1 Si at 1.63 Å, 5 Li at 1.89–2.38 Å
O ×1 at 0.2121 0.1519 0.1503; neighbours 1 Si at 1.64 Å, 4 Li at 1.87–2.07 Å
O ×1 at 0.2676 0.1660 0.0053; neighbours 1 Si at 1.63 Å, 4 Li at 1.83–2.13 Å
O ×1 at 0.1856 0.5859 0.4097; neighbours 1 Si at 1.64 Å, 5 Li at 1.92–2.16 Å
O ×1 at 0.2385 0.5999 0.7420; neighbours 1 Si at 1.65 Å, 5 Li at 1.92–2.13 Å
O ×1 at 0.1967 0.5844 0.0828; neighbours 1 Si at 1.64 Å, 5 Li at 1.89–2.25 Å
O ×1 at 0.3385 0.6860 0.9195; neighbours 1 Si at 1.64 Å, 4 Li at 1.94–2.07 Å
O ×1 at 0.3107 0.6647 0.2477; neighbours 1 Si at 1.65 Å, 5 Li at 1.96–2.15 Å
O ×1 at 0.3253 0.6807 0.5822; neighbours 1 Si at 1.63 Å, 4 Li at 1.93–2.03 Å
O ×1 at 0.6313 0.2652 0.7477; neighbours 1 Si at 1.61 Å, 3 Li at 1.85–1.91 Å
O ×1 at 0.6389 0.2905 0.4106; neighbours 1 Si at 1.61 Å, 3 Li at 1.83–1.96 Å
O ×1 at 0.6558 0.3060 0.0844; neighbours 1 Si at 1.61 Å, 3 Li at 1.86–1.92 Å
O ×1 at 0.7860 0.3723 0.9167; neighbours 1 Si at 1.63 Å, 4 Li at 1.86–2.25 Å
O ×1 at 0.7841 0.3685 0.5794; neighbours 1 Si at 1.63 Å, 5 Li at 1.95–2.48 Å
O ×1 at 0.7904 0.3583 0.2474; neighbours 1 Si at 1.64 Å, 4 Li at 1.96–2.05 Å
O ×1 at 0.7450 0.7839 0.6551; neighbours 1 Si at 1.65 Å, 4 Li at 1.93–2.10 Å
O ×1 at 0.7831 0.7988 0.5110; neighbours 1 Si at 1.64 Å, 5 Li at 1.91–2.47 Å
O ×1 at 0.7286 0.7735 0.3209; neighbours 1 Si at 1.64 Å, 4 Li at 1.91–2.11 Å
O ×1 at 0.7986 0.7997 0.9836; neighbours 1 Si at 1.64 Å, 4 Li at 1.90–2.29 Å
O ×1 at 0.7786 0.7847 0.8402; neighbours 1 Si at 1.66 Å, 4 Li at 1.92–2.05 Å
O ×1 at 0.7344 0.7790 0.1744; neighbours 1 Si at 1.63 Å, 4 Li at 1.91–2.15 Å
Volume 83.0 Å³ per formula unit, formation energy -2.630 eV/atom